Crystal structures (computed, ±0.7 kcal/mol per atom)

### Cs2SbBr6
Space group Fm-3m (No. 225), 36 atoms in the conventional cell
Cell: a = 10.679 Å
Cs ×8 at 0.2500 0.2500 0.7500
Sb ×4 at 0.0000 0.5000 0.0000
Br ×24 at 0.0000 0.5000 0.7502
Volume 304.5 Å³ per formula unit, formation energy -267 kcal/mol
Same arrangement of atoms: Rb2TcCl6, Cs2TeI6, K2TeBr6, Cs2ZrCl6

---

### Cs2TlSbBr6
Space group Fm-3m (No. 225), 40 atoms in the conventional cell
Cell: a = 11.615 Å
Cs ×8 at 0.2500 0.7500 0.7500
Tl ×4 at 0.5000 0.0000 0.5000
Sb ×4 at 0.0000 0.0000 0.5000
Br ×24 at 0.2377 0.0000 0.5000
Volume 391.7 Å³ per formula unit, formation energy -292 kcal/mol
Same arrangement of atoms: K2NaAuBr6, Ba2YbPaO6, Rb2AgAsBr6, RbK2MoBr6

---

### CsScBr3
Space group Pnma (No. 62), 20 atoms in the conventional cell
Cell: a = 9.616 Å, b = 4.259 Å, c = 16.080 Å
Cs ×4 at 0.0742 0.7500 0.6701
Sc ×4 at 0.1606 0.2500 0.9448
Br ×4 at 0.3214 0.7500 0.0009
Br ×4 at 0.0235 0.2500 0.0983
Br ×4 at 0.2819 0.2500 0.7953
Volume 164.6 Å³ per formula unit, formation energy -217 kcal/mol

---

### CsSeBr3
Space group Pm-3m (No. 221), 5 atoms in the conventional cell
Cell: a = 5.426 Å
Cs ×1 at 0.5000 0.5000 0.5000
Se ×1 at 0.0000 0.0000 0.0000
Br ×3 at 0.5000 0.0000 0.0000
Volume 159.8 Å³ per formula unit, formation energy -99 kcal/mol
Same arrangement of atoms: NpTcO3, TlCuCl3, YbTiO3, Ca3PN

---

### CsSn2Br5
Space group I4/mcm (No. 140), 32 atoms in the conventional cell
Cell: a = 8.394 Å, c = 15.066 Å
Cs ×4 at 0.5000 0.5000 0.2500
Sn ×8 at 0.6823 0.1823 0.5000
Br ×16 at 0.3421 0.8421 0.1299
Br ×4 at 0.0000 0.0000 0.0000
Volume 265.4 Å³ per formula unit, formation energy -219 kcal/mol

---

### Li3Fe2Si2O8
Space group C2 (No. 5), 60 atoms in the conventional cell
Cell: a = 14.581 Å, b = 7.196 Å, c = 7.465 Å, β = 119.74 °
Li ×2 at 0.5000 0.2954 0.5000
Li ×2 at 0.5000 0.8183 0.0000
Li ×4 at 0.6269 0.6259 0.4379
Li ×4 at 0.6214 0.1252 0.9269
Fe ×4 at 0.8667 0.6353 0.6932
Fe ×4 at 0.8719 0.1227 0.1857
Si ×2 at 0.5000 0.9394 0.5000
Si ×2 at 0.5000 0.4447 0.0000
Si ×4 at 0.7540 0.2988 0.7579
O ×4 at 0.7471 0.6846 0.4268
O ×4 at 0.7528 0.1663 0.9341
O ×4 at 0.4981 0.5904 0.1719
O ×4 at 0.4931 0.0784 0.6650
O ×4 at 0.6021 0.8030 0.6141
O ×4 at 0.6048 0.3208 0.0913
O ×4 at 0.6439 0.4247 0.6602
O ×4 at 0.6404 0.9284 0.1283
Volume 170.0 Å³ per formula unit, formation energy -853 kcal/mol

---

Reaction energies between solids at 0 K

3 CsBr + 2 CrBr3 -> Cs3Cr2Br9   -22 ± 2 kcal/mol
GaI3 + LiI -> LiGaI4   -4 ± 1 kcal/mol
Sb2O5 + 3 Y2O3 -> 2 Y3SbO7   -86 ± 8 kcal/mol